# Crystal structures (computed, machine-learned potential, ±0.05 eV/atom)

### TbRh2Cd
Space group Fm-3m (No. 225), 16 atoms in the conventional cell
Cell: a = 6.556 Å
Tb ×4 at 0.0000 0.0000 0.5000; neighbours 8 Rh at 2.84 Å, 6 Cd at 3.28 Å, 12 Tb at 4.64 Å
Cd ×4 at 0.5000 0.0000 0.5000; neighbours 8 Rh at 2.84 Å, 6 Tb at 3.28 Å
Rh ×8 at 0.7500 0.2500 0.7500; neighbours 4 Tb at 2.84 Å, 4 Cd at 2.84 Å, 6 Rh at 3.28 Å
Volume 70.4 Å³ per formula unit, formation energy −0.583 eV/atom
Same arrangement of atoms: ScCo2Al, HoNbRu2, NpRh2Ga, MgPmRh2

### Sm3V
Space group Fm-3m (No. 225), 16 atoms in the conventional cell
Cell: a = 7.584 Å
Sm ×8 at 0.7500 0.2500 0.2500; neighbours 4 V at 3.28 Å, 10 Sm at 3.28–3.79 Å
Sm ×4 at 0.0000 0.0000 0.0000; neighbours 8 Sm at 3.28 Å, 6 V at 3.79 Å
V ×4 at 0.0000 0.0000 0.5000; neighbours 14 Sm at 3.28–3.79 Å
Volume 109.0 Å³ per formula unit, formation energy 0.327 eV/atom
Same arrangement of atoms: Yb3Ce, Ni3Al, Pu3Sc, VW3

### CsBaMg14
Space group P-6m2 (No. 187), 16 atoms in the conventional cell
Cell: a = 6.979 Å, c = 10.646 Å
Cs ×1 at 0.0000 0.0000 0.0000; neighbours 12 Mg at 3.49 Å, 2 Ba at 5.32 Å
Ba ×1 at 0.0000 0.0000 0.5000; neighbours 12 Mg at 3.44–3.49 Å, 2 Cs at 5.32 Å
Mg ×3 at 0.0098 0.5049 0.0000; neighbours 8 Mg at 3.29–3.39 Å, 2 Cs at 3.49 Å
Mg ×3 at 0.0139 0.5070 0.5000; neighbours 8 Mg at 3.22–3.37 Å, 2 Ba at 3.49 Å
Mg ×6 at 0.1837 0.8163 0.2535; neighbours 8 Mg at 3.13–3.50 Å, 1 Ba at 3.44 Å, 1 Cs at 3.50 Å
Mg ×2 at 0.6667 0.3333 0.2522; neighbours 12 Mg at 3.37–3.50 Å
Volume 449.1 Å³ per formula unit, formation energy 0.185 eV/atom

### HfIr
Space group Pmma (No. 51), 4 atoms in the conventional cell
Cell: a = 4.648 Å, b = 3.033 Å, c = 4.866 Å
Hf ×2 at 0.7500 0.0000 0.7701; neighbours 8 Ir at 2.78–2.96 Å, 6 Hf at 3.03–3.51 Å
Ir ×2 at 0.2500 0.5000 0.7087; neighbours 8 Hf at 2.78–2.96 Å, 4 Ir at 3.03–3.09 Å
Volume 34.3 Å³ per formula unit, formation energy −0.918 eV/atom

### Li4V3P8O29
Space group P1 (No. 1), 88 atoms in the conventional cell
Cell: a = 9.558 Å, b = 9.562 Å, c = 14.320 Å, α = 87.59 °, β = 87.68 °, γ = 60.10 °
Li: neighbours 3 to 4 O at 1.82–2.32 Å
V: neighbours 6 O at 1.72–2.03 Å
P: neighbours 4 O at 1.46–1.64 Å
O: neighbours 1 to 2 P at 1.46–1.64 Å, 0 to 2 Li at 1.82–2.32 Å, 0 to 1 V at 1.72–2.03 Å
Volume 566.7 Å³ per formula unit, formation energy −2.420 eV/atom

### Er3Sn
Space group I4/mmm (No. 139), 8 atoms in the conventional cell
Cell: a = 4.561 Å, c = 10.207 Å
Er ×4 at 0.0000 0.5000 0.2500; neighbours 12 Er at 3.23–4.56 Å, 4 Sn at 3.42 Å
Er ×2 at 0.0000 0.0000 0.5000; neighbours 4 Sn at 3.23 Å, 12 Er at 3.42–4.56 Å
Sn ×2 at 0.0000 0.0000 0.0000; neighbours 12 Er at 3.23–3.42 Å
Volume 106.2 Å³ per formula unit, formation energy −0.465 eV/atom
Same arrangement of atoms: Er3P, Tb3Pb, Tb3Te, Hf3Bi

### Li3LaO3
Space group P-31c (No. 163), 28 atoms in the conventional cell
Cell: a = 6.011 Å, c = 11.035 Å
Li ×12 at 0.0608 0.3699 0.5575; neighbours 4 O at 1.91–2.21 Å
La ×2 at 0.3333 0.6667 0.2500; neighbours 6 O at 2.42 Å
La ×2 at 0.0000 0.0000 0.7500; neighbours 6 O at 2.43 Å
O ×12 at 0.0333 0.3351 0.3851; neighbours 4 Li at 1.91–2.21 Å, 2 La at 2.42 Å
Volume 86.3 Å³ per formula unit, formation energy −2.531 eV/atom
Same arrangement of atoms: Li3GdO3, Li3InO3

### SrGd2Se4
Space group I-42d (No. 122), 28 atoms in the conventional cell
Cell: a = 8.837 Å, c = 8.814 Å
Sr ×4 at 0.5000 0.0000 0.7500; neighbours 8 Se at 3.02–3.21 Å
Gd ×8 at 0.6244 0.7500 0.1250; neighbours 8 Se at 2.89–3.19 Å
Se ×16 at 0.4248 0.1728 0.4392; neighbours 4 Gd at 2.89–3.19 Å, 2 Sr at 3.02–3.21 Å
Volume 172.1 Å³ per formula unit, formation energy −2.205 eV/atom
Same arrangement of atoms: BaLa2Se4, Yb2SmS4, PbGd2S4, PbTb2S4

---

# Crystal structures (±5 kJ/mol per atom)

### TbRu2
Space group P6_3/mmc (No. 194), 12 atoms in the conventional cell
Cell: a = 5.247 Å, c = 8.823 Å
Tb ×4 at 0.3333 0.6667 0.4332; neighbours 12 Ru at 3.08–3.16 Å, 4 Tb at 3.23–3.25 Å
Ru ×2 at 0.0000 0.0000 0.5000; neighbours 6 Ru at 2.70 Å, 6 Tb at 3.09 Å
Ru ×6 at 0.8295 0.1705 0.2500; neighbours 6 Ru at 2.56–2.70 Å, 6 Tb at 3.08–3.16 Å
Volume 52.6 Å³ per formula unit, formation energy -75 kJ/mol
Same arrangement of atoms: SmOs2, ScZn2, CaZn2, ErFe2

### Ta2C
Space group P-3m1 (No. 164), 3 atoms in the conventional cell
Cell: a = 3.102 Å, c = 4.937 Å
Ta ×2 at 0.3333 0.6667 0.2533; neighbours 3 C at 2.18 Å, 12 Ta at 3.02–3.10 Å
C ×1 at 0.0000 0.0000 0.0000; neighbours 6 Ta at 2.18 Å
Volume 41.1 Å³ per formula unit, formation energy -208 kJ/mol
Same arrangement of atoms: V2C, W2C

### Si3CCl8
Space group P-1 (No. 2), 24 atoms in the conventional cell
Cell: a = 8.418 Å, b = 8.855 Å, c = 8.993 Å, α = 95.08 °, β = 115.76 °, γ = 102.21 °
Si ×2 at 0.9843 0.2860 0.2191; neighbours 1 C at 1.90 Å, 3 Cl at 2.02 Å
Si ×2 at 0.8901 0.5701 0.3977; neighbours 2 C at 1.91 Å, 2 Cl at 2.02 Å, 1 Si at 2.60 Å
Si ×2 at 0.6925 0.2060 0.3389; neighbours 1 C at 1.90 Å, 3 Cl at 2.02 Å
C ×2 at 0.0896 0.6415 0.6218; neighbours 4 Si at 1.90–1.92 Å
Cl ×2 at 0.6487 0.5801 0.3904; neighbours 1 Si at 2.03 Å
Cl ×2 at 0.9085 0.6866 0.2206; neighbours 1 Si at 2.02 Å
Cl ×2 at 0.7133 0.9840 0.2993; neighbours 1 Si at 2.02 Å
Cl ×2 at 0.5277 0.7744 0.8665; neighbours 1 Si at 2.02 Å
Cl ×2 at 0.6283 0.2167 0.5307; neighbours 1 Si at 2.02 Å
Cl ×2 at 0.1006 0.1076 0.2807; neighbours 1 Si at 2.02 Å
Cl ×2 at 0.7671 0.2066 0.9857; neighbours 1 Si at 2.03 Å
Cl ×2 at 0.1689 0.4531 0.1929; neighbours 1 Si at 2.02 Å
Volume 288.8 Å³ per formula unit, formation energy -1427 kJ/mol

### Tm3WB7
Space group Cmcm (No. 63), 44 atoms in the conventional cell
Cell: a = 3.405 Å, b = 15.683 Å, c = 9.350 Å
Tm ×8 at 0.5000 0.1073 0.4405; neighbours 11 B at 2.60–2.69 Å, 2 W at 3.02–3.08 Å, 7 Tm at 3.38–3.61 Å
Tm ×4 at 0.0000 0.2549 0.2500; neighbours 11 B at 2.61–3.24 Å, 1 W at 3.02 Å, 8 Tm at 3.38–3.61 Å
B ×8 at 0.5000 0.2723 0.4671; neighbours 3 B at 1.81–1.94 Å, 6 Tm at 2.60–2.69 Å
B ×8 at 0.5000 0.3651 0.1471; neighbours 3 B at 1.81–1.92 Å, 2 W at 2.34 Å, 4 Tm at 2.61 Å
B ×8 at 0.5000 0.4814 0.0910; neighbours 3 B at 1.80–1.90 Å, 2 W at 2.32 Å, 4 Tm at 2.61 Å
B ×4 at 0.0000 0.0486 0.2500; neighbours 2 B at 1.82 Å, 2 W at 2.33 Å, 5 Tm at 2.63–3.24 Å
W ×4 at 0.0000 0.4475 0.2500; neighbours 10 B at 2.32–2.34 Å, 5 Tm at 3.02–3.08 Å, 2 W at 3.41 Å
Volume 124.8 Å³ per formula unit, formation energy -732 kJ/mol

---

# Crystal structure (±3 kJ/mol per atom)

### Sr4MgTb2Ru2O12
Space group P1 (No. 1), 21 atoms in the conventional cell
Cell: a = 5.839 Å, b = 5.920 Å, c = 8.321 Å, α = 88.86 °, β = 86.67 °, γ = 89.44 °
Sr ×1 at 0.0854 0.5924 0.8023; neighbours 8 O at 2.34–3.19 Å
Sr ×1 at 0.4808 0.0476 0.7449; neighbours 9 O at 2.48–3.19 Å
Sr ×1 at 0.5170 0.9561 0.2376; neighbours 9 O at 2.52–3.33 Å
Sr ×1 at 0.0033 0.4444 0.2243; neighbours 8 O at 2.47–3.04 Å
Tb ×1 at 0.5333 0.5000 0.9981; neighbours 6 O at 2.17–2.29 Å
Tb ×1 at 0.9903 0.9644 0.4883; neighbours 6 O at 2.18–2.43 Å
Mg ×1 at 0.8390 0.4066 0.5772; neighbours 4 O at 1.92–1.96 Å
Ru ×1 at 0.0176 0.0094 0.0002; neighbours 6 O at 1.97–2.06 Å
Ru ×1 at 0.4565 0.5000 0.4854; neighbours 6 O at 1.89–2.17 Å
O ×1 at 0.3039 0.8101 0.9670; neighbours 1 Ru at 2.05 Å, 1 Tb at 2.28 Å, 3 Sr at 2.34–2.79 Å
O ×1 at 0.1573 0.3290 0.5398; neighbours 1 Mg at 1.92 Å, 1 Ru at 2.05 Å, 1 Tb at 2.43 Å, 3 Sr at 2.72–3.07 Å
O ×1 at 0.7482 0.2067 0.0427; neighbours 1 Ru at 1.97 Å, 1 Tb at 2.17 Å, 3 Sr at 2.52–3.17 Å
O ×1 at 0.7652 0.6719 0.4452; neighbours 1 Mg at 1.96 Å, 1 Ru at 2.09 Å, 1 Tb at 2.23 Å, 2 Sr at 2.63–2.84 Å
O ×1 at 0.2232 0.2798 0.9652; neighbours 1 Ru at 2.02 Å, 1 Tb at 2.27 Å, 3 Sr at 2.43–2.69 Å
O ×1 at 0.2973 0.7785 0.5496; neighbours 1 Ru at 1.95 Å, 1 Tb at 2.18 Å, 3 Sr at 2.58–3.00 Å
O ×1 at 0.8238 0.7281 0.0388; neighbours 1 Ru at 2.03 Å, 1 Tb at 2.22 Å, 3 Sr at 2.52–2.73 Å
O ×1 at 0.6676 0.1987 0.4588; neighbours 1 Mg at 1.92 Å, 1 Ru at 2.17 Å, 1 Tb at 2.35 Å, 3 Sr at 2.56–3.04 Å
O ×1 at 0.5737 0.4723 0.7236; neighbours 1 Mg at 1.96 Å, 1 Ru at 2.14 Å, 1 Tb at 2.29 Å, 3 Sr at 2.58–3.19 Å
O ×1 at 0.9369 0.9970 0.7632; neighbours 1 Ru at 2.06 Å, 1 Tb at 2.30 Å, 3 Sr at 2.56–3.19 Å
O ×1 at 0.4125 0.5192 0.2621; neighbours 1 Ru at 1.89 Å, 1 Tb at 2.27 Å, 2 Sr at 2.47–2.66 Å
O ×1 at 0.0837 0.0151 0.2327; neighbours 1 Ru at 2.00 Å, 1 Tb at 2.18 Å, 3 Sr at 2.55–3.33 Å
Volume 287.1 Å³ per formula unit, formation energy -5275 kJ/mol